Relaxed crystal structures (computed, from a machine-learned potential, ±3 kJ/mol per atom)

### Ba2SiO4
Space group Pnma (No. 62), 28 atoms in the conventional cell
Cell: a = 7.475 Å, b = 5.765 Å, c = 10.169 Å
Ba ×4; neighbours 9 O at 2.67–3.09 Å
Ba ×4; neighbours 11 O at 2.63–3.53 Å
Si ×4; neighbours 4 O at 1.63–1.65 Å
O ×8; neighbours 1 Si at 1.63 Å, 5 Ba at 2.68–3.20 Å
O ×4; neighbours 1 Si at 1.65 Å, 5 Ba at 2.67–3.08 Å
O ×4; neighbours 1 Si at 1.63 Å, 5 Ba at 2.63–3.53 Å
Volume 109.5 Å³ per formula unit, formation energy -2293 kJ/mol

### TlSr2Mn2AlO7
Space group P1 (No. 1), 13 atoms in the conventional cell
Cell: a = 3.721 Å, b = 3.731 Å, c = 13.246 Å, α = 86.42 °, β = 86.47 °, γ = 89.98 °
Sr ×1; neighbours 6 O at 2.41–2.79 Å
Sr ×1; neighbours 6 O at 2.48–2.86 Å
Mn ×1; neighbours 4 O at 1.84–1.92 Å
Mn ×1; neighbours 4 O at 1.84–1.92 Å
Al ×1; neighbours 6 O at 1.86–1.97 Å
Tl ×1; neighbours 6 O at 2.31–3.01 Å
O ×1; neighbours 2 Mn at 1.92 Å, 1 Al at 1.97 Å, 1 Sr at 2.56 Å
O ×1; neighbours 1 Mn at 1.84 Å, 2 Al at 1.87–1.91 Å
O ×1; neighbours 1 Mn at 1.84 Å, 2 Al at 1.86–1.90 Å
O ×1; neighbours 2 Mn at 1.92 Å, 1 Al at 1.96 Å, 1 Sr at 2.55 Å
O ×1; neighbours 1 Mn at 1.89 Å, 4 Sr at 2.56–2.79 Å, 1 Tl at 2.84 Å
O ×1; neighbours 1 Mn at 1.88 Å, 4 Sr at 2.51–2.86 Å, 1 Tl at 2.82 Å
O ×1; neighbours 4 Tl at 2.31–3.01 Å, 2 Sr at 2.41–2.48 Å
Volume 183.2 Å³ per formula unit, formation energy -2908 kJ/mol